# Polymorphs of HoAu (computed, machine-learned potential, ±7 meV/atom)

A) Cmcm, 45.5 Å³ per formula unit, energy above the lowest 0 meV/atom; a = 3.661 Å, b = 10.847 Å, c = 4.586 Å
   Ho (0.000, 0.640, 0.750): 7 Au at 2.97–3.06 Å, 10 Ho at 3.66–4.59 Å
   Au (0.000, 0.914, 0.750): 2 Au at 2.95 Å, 7 Ho at 2.97–3.06 Å
B) Pm-3m, 44.0 Å³ per formula unit, energy above the lowest 17 meV/atom; a = 3.530 Å
   Ho (0.500, 0.500, 0.500): 8 Au at 3.06 Å, 6 Ho at 3.53 Å
   Au (0.000, 0.000, 0.000): 8 Ho at 3.06 Å

---

# Polymorphs of Ho2Au2Sn (±3 kJ/mol)

1) P4/mbm, 112.3 Å³ per formula unit, relative energy 2.6 kJ/mol
   Ho: 6 Au at 2.90–2.99 Å, 4 Sn at 3.43 Å, 7 Ho at 3.71–4.05 Å
   Sn: 4 Au at 3.04 Å, 8 Ho at 3.43 Å
   Au: 1 Au at 2.79 Å, 6 Ho at 2.90–2.99 Å, 2 Sn at 3.04 Å

2) P4_2/mnm, 111.3 Å³ per formula unit, relative energy 0.0 kJ/mol
   Ho: 6 Au at 2.88–3.04 Å, 7 Ho at 3.42–4.30 Å, 4 Sn at 3.47 Å
   Ho: 6 Au at 2.92–2.96 Å, 4 Sn at 3.38 Å, 7 Ho at 3.71–4.30 Å
   Sn: 4 Au at 3.07 Å, 8 Ho at 3.38–3.47 Å
   Au: 2 Au at 2.79–3.22 Å, 6 Ho at 2.88–3.04 Å, 2 Sn at 3.07 Å

---

# Polymorphs of HoB2C2 (±7 meV/atom)

1) P4/mbm, 49.5 Å³ per formula unit, energy above the lowest 0 meV/atom; a = 5.322 Å, c = 3.496 Å
   Ho (0.000, 0.000, 0.000): 8 C at 2.65 Å, 8 B at 2.71 Å, 6 Ho at 3.50–3.76 Å
   B (0.363, 0.863, 0.500): 3 C at 1.51–1.60 Å, 4 Ho at 2.71 Å
   C (0.662, 0.838, 0.500): 3 B at 1.51–1.60 Å, 4 Ho at 2.65 Å

2) P4_2/mmc, 50.3 Å³ per formula unit, energy above the lowest 170 meV/atom; a = 3.778 Å, c = 7.043 Å
   Ho (0.000, 0.000, 0.750): 8 C at 2.68 Å, 8 B at 2.71 Å, 6 Ho at 3.52–3.78 Å
   B (0.215, 0.500, 0.000): 2 C at 1.60 Å, 1 B at 1.62 Å, 4 Ho at 2.71 Å
   C (0.500, 0.188, 0.000): 1 C at 1.42 Å, 2 B at 1.60 Å, 4 Ho at 2.68 Å

---

# Crystal structures (±1.2 kcal/mol per atom)

### Ho2NiB10
Space group Pbam (No. 55), 26 atoms in the conventional cell
Cell: a = 5.521 Å, b = 11.007 Å, c = 4.124 Å
Ho ×4 at 0.6861 0.8624 0.5000
Ni ×2 at 0.5000 0.5000 0.0000
B ×4 at 0.8739 0.5406 0.0000
B ×4 at 0.8401 0.6986 0.0000
B ×4 at 0.5280 0.6867 0.0000
B ×8 at 0.7006 0.6143 0.3015
Volume 125.3 Å³ per formula unit, formation energy −157 kcal/mol

---

### Ho3Ni19B10
Space group C2/m (No. 12), 64 atoms in the conventional cell
Cell: a = 13.108 Å, b = 8.675 Å, c = 5.745 Å, β = 91.32 °
Ho ×4 at 0.3746 0.0000 0.6163
Ho ×2 at 0.0000 0.0000 0.0000
Ni ×4 at 0.8183 0.0000 0.7286
Ni ×8 at 0.2812 0.7645 0.3022
Ni ×8 at 0.6273 0.7491 0.0725
Ni ×8 at 0.5301 0.2406 0.6988
Ni ×4 at 0.8376 0.0000 0.2958
Ni ×4 at 0.3764 0.0000 0.1271
Ni ×2 at 0.0000 0.0000 0.5000
B ×8 at 0.6176 0.6836 0.4299
B ×8 at 0.2457 0.1037 0.9747
B ×4 at 0.5000 0.1135 0.0000
Volume 326.5 Å³ per formula unit, formation energy −309 kcal/mol

---

### HoNi12B6
Space group Cmc2_1 (No. 36), 76 atoms in the conventional cell
Cell: a = 9.498 Å, b = 7.333 Å, c = 10.914 Å
Ho ×4 at 0.0000 0.3337 0.6415
Ni ×8 at 0.8697 0.8252 0.9043
Ni ×4 at 0.0000 0.9358 0.7187
Ni ×8 at 0.8168 0.6856 0.7007
Ni ×4 at 0.0000 0.7179 0.5395
Ni ×8 at 0.1310 0.1576 0.8611
Ni ×8 at 0.1314 0.4873 0.8837
Ni ×8 at 0.3052 0.4634 0.5698
B ×8 at 0.2829 0.4556 0.7534
B ×4 at 0.0000 0.6637 0.7978
B ×8 at 0.7928 0.6947 0.5157
B ×4 at 0.0000 0.0117 0.9843
Volume 190.0 Å³ per formula unit, formation energy −160 kcal/mol

---

### Ho3Ni13B2
Space group P6/mmm (No. 191), 18 atoms in the conventional cell
Cell: a = 4.911 Å, c = 10.863 Å
Ho ×1 at 0.0000 0.0000 0.0000
Ho ×2 at 0.0000 0.0000 0.6715
Ni ×3 at 0.5000 0.5000 0.5000
Ni ×4 at 0.6667 0.3333 0.6812
Ni ×6 at 0.5000 0.5000 0.8663
B ×2 at 0.6667 0.3333 0.0000
Volume 226.9 Å³ per formula unit, formation energy −174 kcal/mol
Same arrangement of atoms: Nd3Co13B2, Sm3Ni13B2, Dy3Ni13B2, Y3Co13B2

---

### Ho2Ni15B9
Space group Cmce (No. 64), 208 atoms in the conventional cell
Cell: a = 15.789 Å, b = 11.581 Å, c = 11.209 Å
Ho ×8 at 0.7500 0.5598 0.7500
Ho ×8 at 0.0000 0.2383 0.9597
Ni ×4 at 0.0000 0.0000 0.5000
Ni ×16 at 0.0969 0.4118 0.8405
Ni ×4 at 0.0000 0.5000 0.5000
Ni ×8 at 0.2500 0.3206 0.7500
Ni ×8 at 0.0000 0.2645 0.7117
Ni ×16 at 0.2626 0.3992 0.5306
Ni ×16 at 0.0790 0.0898 0.8056
Ni ×16 at 0.1697 0.2238 0.9153
Ni ×16 at 0.1161 0.3900 0.6194
Ni ×16 at 0.1065 0.1353 0.5963
B ×8 at 0.6359 0.5000 0.5000
B ×8 at 0.0000 0.0445 0.6720
B ×8 at 0.0000 0.4418 0.7007
B ×16 at 0.1300 0.2490 0.7432
B ×16 at 0.6474 0.5546 0.9494
B ×16 at 0.1996 0.2504 0.6008
Volume 256.2 Å³ per formula unit, formation energy −238 kcal/mol

---

### Ho3Ni7B2
Space group P6_3/mmc (No. 194), 24 atoms in the conventional cell
Cell: a = 5.040 Å, c = 14.261 Å
Ho ×4 at 0.3333 0.6667 0.9670
Ho ×2 at 0.3333 0.6667 0.7500
Ni ×12 at 0.1656 0.8344 0.3513
Ni ×2 at 0.0000 0.0000 0.5000
B ×2 at 0.3333 0.6667 0.2500
B ×2 at 0.0000 0.0000 0.2500
Volume 156.9 Å³ per formula unit, formation energy −139 kcal/mol
Same arrangement of atoms: Y3Ni7B2, Tb3Ni7B2, Sm3Ni7B2, Lu3Ni7B2